## Relaxed crystal structure (calculated, ±0.7 kcal/mol per atom)

Cu3EuFe4O12
Space group Im-3 (No. 204), 40 atoms in the conventional cell
Cell: a = 7.344 Å
Eu ×2 at 0.0000 0.0000 0.0000; neighbours 12 O at 2.58 Å
Fe ×8 at 0.7500 0.7500 0.7500; neighbours 6 O at 1.98 Å
Cu ×6 at 0.5000 0.5000 0.0000; neighbours 4 O at 1.86 Å
O ×24 at 0.6667 0.8091 0.5000; neighbours 1 Cu at 1.86 Å, 2 Fe at 1.98 Å, 1 Eu at 2.58 Å
Volume 198.1 Å³ per formula unit, formation energy -706 kcal/mol
Same arrangement of atoms: Cu3DyMn4O12, CaCu3V4O12, Cu3LaRu4O12, NdMn3V4O12